## Crystal structures (computed, ±1.2 kcal/mol per atom)

MnSn
Space group P6_3/mmc (No. 194), 4 atoms in the conventional cell
Cell: a = 4.070 Å, c = 5.630 Å
Mn ×2 at 0.0000 0.0000 0.5000
Sn ×2 at 0.3333 0.6667 0.2500
Volume 40.4 Å³ per formula unit, formation energy 2 kcal/mol

Mn3Sn
Space group Fm-3m (No. 225), 16 atoms in the conventional cell
Cell: a = 6.283 Å
Mn ×8 at 0.7500 0.2500 0.7500
Mn ×4 at 0.5000 0.0000 0.5000
Sn ×4 at 0.0000 0.5000 0.0000
Volume 62.0 Å³ per formula unit, formation energy 3 kcal/mol

Mn2Sn
Space group P6_3/mmc (No. 194), 6 atoms in the conventional cell
Cell: a = 4.573 Å, c = 5.572 Å
Mn ×2 at 0.0000 0.0000 0.5000
Mn ×2 at 0.6667 0.3333 0.2500
Sn ×2 at 0.6667 0.3333 0.7500
Volume 50.4 Å³ per formula unit, formation energy -1 kcal/mol

Mn8Sn5
Space group Pnma (No. 62), 52 atoms in the conventional cell
Cell: a = 7.587 Å, b = 5.550 Å, c = 21.776 Å
Mn ×4 at 0.3418 0.2500 0.7005
Mn ×8 at 0.0168 0.4958 0.7040
Mn ×4 at 0.3429 0.2500 0.1020
Mn ×4 at 0.0000 0.5000 0.5000
Mn ×4 at 0.8301 0.2500 0.0036
Mn ×8 at 0.4816 0.5007 0.5982
Sn ×4 at 0.1835 0.2500 0.9898
Sn ×4 at 0.1500 0.2500 0.2054
Sn ×4 at 0.1932 0.2500 0.3831
Sn ×4 at 0.1919 0.2500 0.8127
Sn ×4 at 0.1338 0.2500 0.6002
Volume 229.2 Å³ per formula unit, formation energy -16 kcal/mol